Crystal structures (calculated, ±0.05 eV/atom)

### Hf2N2O
Space group P1 (No. 1), 40 atoms in the conventional cell
Cell: a = 8.671 Å, b = 8.686 Å, c = 8.713 Å, α = 109.57 °, β = 109.35 °, γ = 109.26 °
Hf ×1 at 0.5018 0.4897 0.4994; neighbours 3 N at 2.06–2.17 Å, 3 O at 2.13–2.26 Å
Hf ×1 at 0.2135 0.7564 0.4645; neighbours 3 N at 2.07–2.16 Å, 3 O at 2.14–2.21 Å
Hf ×1 at 0.4712 0.7206 0.2497; neighbours 4 N at 2.08–2.13 Å, 2 O at 2.33–2.35 Å
Hf ×1 at 0.9640 0.2133 0.2585; neighbours 3 N at 2.08–2.14 Å, 3 O at 2.14–2.24 Å
Hf ×1 at 0.2933 0.2501 0.0345; neighbours 3 N at 2.05–2.17 Å, 3 O at 2.13–2.23 Å
Hf ×1 at 0.7486 0.9726 0.7075; neighbours 2 N at 2.03–2.09 Å, 4 O at 2.11–2.25 Å
Hf ×1 at 0.9989 0.9956 0.4868; neighbours 5 N at 2.10–2.21 Å, 1 O at 2.32 Å
Hf ×1 at 0.9912 0.5044 0.9946; neighbours 4 N at 2.08–2.18 Å, 2 O at 2.21–2.25 Å
Hf ×1 at 0.5017 0.0096 0.0125; neighbours 4 N at 2.08–2.20 Å, 2 O at 2.22–2.25 Å
Hf ×1 at 0.2519 0.0264 0.2852; neighbours 5 N at 2.10–2.22 Å, 1 O at 2.35 Å
Hf ×1 at 0.7441 0.4658 0.2157; neighbours 5 N at 2.11–2.24 Å, 1 O at 2.32 Å
Hf ×1 at 0.2514 0.5338 0.7849; neighbours 4 N at 2.12–2.22 Å, 2 O at 2.13–2.16 Å
Hf ×1 at 0.7083 0.7444 0.9662; neighbours 4 N at 2.09–2.17 Å, 2 O at 2.22–2.24 Å
Hf ×1 at 0.0356 0.7810 0.7497; neighbours 3 N at 2.06–2.15 Å, 3 O at 2.13–2.28 Å
Hf ×1 at 0.5346 0.2860 0.7491; neighbours 6 N at 2.14–2.25 Å
Hf ×1 at 0.7873 0.2510 0.5362; neighbours 6 N at 2.13–2.25 Å
N ×1 at 0.5387 0.5108 0.2713; neighbours 4 Hf at 2.11–2.17 Å
N ×1 at 0.2411 0.7669 0.2301; neighbours 4 Hf at 2.10–2.18 Å
N ×1 at 0.9582 0.7249 0.4706; neighbours 4 Hf at 2.12–2.21 Å
N ×1 at 0.7295 0.2368 0.2686; neighbours 4 Hf at 2.08–2.17 Å
N ×1 at 0.5085 0.7706 0.0437; neighbours 4 Hf at 2.08–2.20 Å
N ×1 at 0.4563 0.4925 0.7233; neighbours 4 Hf at 2.11–2.17 Å
N ×1 at 0.9672 0.9586 0.2248; neighbours 4 Hf at 2.10–2.17 Å
N ×1 at 0.7266 0.9630 0.4573; neighbours 4 Hf at 2.08–2.20 Å
N ×1 at 0.0490 0.2730 0.5343; neighbours 4 Hf at 2.08–2.22 Å
N ×1 at 0.7659 0.2285 0.7792; neighbours 4 Hf at 2.03–2.25 Å
N ×1 at 0.7757 0.5492 0.0161; neighbours 4 Hf at 2.08–2.25 Å
N ×1 at 0.9915 0.5403 0.7657; neighbours 4 Hf at 2.06–2.22 Å
N ×1 at 0.2579 0.9899 0.0313; neighbours 4 Hf at 2.13–2.17 Å
N ×1 at 0.4833 0.2236 0.9512; neighbours 4 Hf at 2.05–2.24 Å
N ×1 at 0.2725 0.0311 0.5474; neighbours 4 Hf at 2.07–2.22 Å
N ×1 at 0.5336 0.2614 0.4841; neighbours 4 Hf at 2.06–2.24 Å
O ×1 at 0.7728 0.7323 0.7350; neighbours 4 Hf at 2.13–2.25 Å
O ×1 at 0.2289 0.2823 0.2666; neighbours 4 Hf at 2.13–2.35 Å
O ×1 at 0.2767 0.7610 0.7269; neighbours 4 Hf at 2.15–2.25 Å
O ×1 at 0.4678 0.7427 0.5249; neighbours 4 Hf at 2.13–2.35 Å
O ×1 at 0.0161 0.4617 0.2363; neighbours 4 Hf at 2.14–2.32 Å
O ×1 at 0.0299 0.0489 0.7776; neighbours 4 Hf at 2.11–2.32 Å
O ×1 at 0.2209 0.4443 0.9784; neighbours 4 Hf at 2.13–2.33 Å
O ×1 at 0.7342 0.0049 0.9602; neighbours 4 Hf at 2.18–2.24 Å
Volume 63.3 Å³ per formula unit, formation energy -2.391 eV/atom

### Nb2Ru
Space group Fmmm (No. 69), 12 atoms in the conventional cell
Cell: a = 3.229 Å, b = 4.599 Å, c = 13.175 Å
Nb ×8 at 0.5000 0.0000 0.8392; neighbours 4 Ru at 2.66–3.13 Å, 10 Nb at 2.81–3.29 Å
Ru ×4 at 0.5000 0.5000 0.0000; neighbours 8 Nb at 2.66–3.13 Å, 6 Ru at 2.81–3.23 Å
Volume 48.9 Å³ per formula unit, formation energy -0.089 eV/atom

### BaSmC2O6F
Space group R-3m (No. 166), 66 atoms in the conventional cell
Cell: a = 4.978 Å, c = 37.570 Å
Ba ×3 at 0.6667 0.3333 0.3333; neighbours 6 O at 2.79 Å, 6 F at 2.95 Å
Ba ×3 at 0.0000 0.0000 0.5000; neighbours 12 O at 2.91 Å
Sm ×6 at 0.3333 0.6667 0.4117; neighbours 1 F at 2.27 Å, 9 O at 2.42–2.58 Å
C ×6 at 0.6667 0.3333 0.4592; neighbours 3 O at 1.28 Å
C ×6 at 0.0000 0.0000 0.3934; neighbours 3 O at 1.28 Å
O ×18 at 0.4819 0.5181 0.5399; neighbours 1 C at 1.28 Å, 1 Sm at 2.42 Å, 2 Ba at 2.91 Å
O ×18 at 0.7036 0.8518 0.6057; neighbours 1 C at 1.28 Å, 2 Sm at 2.58 Å, 1 Ba at 2.79 Å
F ×6 at 0.3333 0.6667 0.3513; neighbours 1 Sm at 2.27 Å, 3 Ba at 2.95 Å
Volume 134.4 Å³ per formula unit, formation energy -2.775 eV/atom
Same arrangement of atoms: BaCeC2O6F

### CeHfO4
Space group P2_1/c (No. 14), 24 atoms in the conventional cell
Cell: a = 7.525 Å, b = 5.327 Å, c = 7.613 Å, β = 94.51 °
Ce ×4 at 0.3599 0.7318 0.6144; neighbours 8 O at 2.23–2.66 Å
Hf ×4 at 0.1474 0.2256 0.8284; neighbours 6 O at 2.03–2.22 Å
O ×4 at 0.0872 0.9132 0.6729; neighbours 2 Hf at 2.03–2.07 Å, 1 Ce at 2.34 Å
O ×4 at 0.1661 0.4080 0.5826; neighbours 2 Hf at 2.06–2.12 Å, 1 Ce at 2.26 Å
O ×4 at 0.3408 0.4957 0.8894; neighbours 1 Hf at 2.07 Å, 3 Ce at 2.24–2.66 Å
O ×4 at 0.3946 0.9982 0.8433; neighbours 1 Hf at 2.22 Å, 3 Ce at 2.23–2.43 Å
Volume 76.1 Å³ per formula unit, formation energy -3.784 eV/atom

### Y2Re2Si2C
Space group C2/m (No. 12), 14 atoms in the conventional cell
Cell: a = 10.858 Å, b = 3.972 Å, c = 6.870 Å, β = 127.38 °
Y ×4 at 0.4279 0.0000 0.7010; neighbours 2 C at 2.61 Å, 5 Si at 3.00–3.12 Å, 6 Re at 3.24–3.32 Å, 6 Y at 3.39–3.97 Å
Re ×4 at 0.7917 0.0000 0.9067; neighbours 1 C at 1.94 Å, 3 Si at 2.44–2.46 Å, 2 Re at 2.80 Å, 6 Y at 3.24–3.32 Å
Si ×4 at 0.3590 0.5000 0.3193; neighbours 3 Re at 2.44–2.46 Å, 1 Si at 2.51 Å, 5 Y at 3.00–3.12 Å
C ×2 at 0.0000 0.0000 0.0000; neighbours 2 Re at 1.94 Å, 4 Y at 2.61 Å
Volume 117.7 Å³ per formula unit, formation energy -0.651 eV/atom

### BaCaCo2Fe2O7
Space group P1 (No. 1), 26 atoms in the conventional cell
Cell: a = 6.344 Å, b = 6.364 Å, c = 10.196 Å, α = 89.74 °, β = 89.88 °, γ = 60.21 °
Ba ×1 at 0.6674 0.6704 0.0267; neighbours 9 O at 2.72–3.62 Å
Ba ×1 at 0.3362 0.3349 0.4758; neighbours 12 O at 2.75–3.64 Å
Ca ×1 at 0.6665 0.6678 0.3741; neighbours 6 O at 2.27–2.43 Å
Ca ×1 at 0.3333 0.3348 0.8741; neighbours 6 O at 2.33–2.40 Å
Fe ×1 at 0.0019 0.0024 0.9440; neighbours 4 O at 1.85–1.97 Å
Fe ×1 at 0.0037 0.9951 0.4330; neighbours 4 O at 1.85–1.90 Å
Fe ×1 at 0.7996 0.8582 0.6889; neighbours 4 O at 1.84–1.97 Å
Fe ×1 at 0.8495 0.3369 0.6846; neighbours 4 O at 1.83–1.96 Å
Co ×1 at 0.6587 0.1546 0.1829; neighbours 4 O at 1.91–2.00 Å
Co ×1 at 0.1529 0.1932 0.1853; neighbours 4 O at 1.91–2.01 Å
Co ×1 at 0.1932 0.6593 0.1834; neighbours 4 O at 1.91–2.01 Å
Co ×1 at 0.3402 0.8025 0.6829; neighbours 4 O at 1.93–2.05 Å
O ×1 at 0.9910 0.0045 0.7506; neighbours 3 Fe at 1.96 Å, 1 Co at 2.05 Å
O ×1 at 0.0005 0.0006 0.2498; neighbours 1 Fe at 1.87 Å, 3 Co at 2.00 Å
O ×1 at 0.0096 0.5188 0.2504; neighbours 2 Co at 1.91 Å, 1 Ca at 2.28 Å, 2 Ba at 2.92–2.96 Å
O ×1 at 0.5235 0.4796 0.2432; neighbours 2 Co at 1.91 Å, 1 Ca at 2.27 Å, 2 Ba at 2.87–2.99 Å
O ×1 at 0.4789 0.0068 0.2481; neighbours 2 Co at 1.91 Å, 1 Ca at 2.27 Å, 2 Ba at 2.93–2.95 Å
O ×1 at 0.9784 0.5313 0.7377; neighbours 2 Fe at 1.87 Å, 1 Ca at 2.40 Å, 2 Ba at 3.32–3.41 Å
O ×1 at 0.5281 0.4634 0.7263; neighbours 1 Fe at 1.83 Å, 1 Co at 1.93 Å, 1 Ca at 2.33 Å, 2 Ba at 3.11–3.62 Å
O ×1 at 0.4824 0.9913 0.7426; neighbours 1 Fe at 1.84 Å, 1 Co at 1.93 Å, 1 Ca at 2.33 Å, 2 Ba at 3.31–3.39 Å
O ×1 at 0.6892 0.0843 0.9939; neighbours 1 Fe at 1.85 Å, 1 Co at 1.97 Å, 1 Ca at 2.35 Å, 1 Ba at 2.72 Å
O ×1 at 0.0812 0.2337 0.9952; neighbours 1 Fe at 1.85 Å, 1 Co at 1.98 Å, 1 Ca at 2.35 Å, 1 Ba at 2.73 Å
O ×1 at 0.2310 0.6896 0.9925; neighbours 1 Fe at 1.85 Å, 1 Co at 1.98 Å, 1 Ca at 2.35 Å, 1 Ba at 2.73 Å
O ×1 at 0.3093 0.7779 0.4959; neighbours 1 Fe at 1.85 Å, 1 Co at 1.93 Å, 1 Ca at 2.36 Å, 2 Ba at 2.75–3.64 Å
O ×1 at 0.7860 0.9035 0.5065; neighbours 2 Fe at 1.88–1.90 Å, 1 Ca at 2.41 Å, 2 Ba at 2.83–3.58 Å
O ×1 at 0.9079 0.3046 0.5036; neighbours 2 Fe at 1.87–1.89 Å, 1 Ca at 2.43 Å, 2 Ba at 2.83–3.55 Å
Volume 178.6 Å³ per formula unit, formation energy -2.041 eV/atom

### Y4Ir
Space group P-1 (No. 2), 10 atoms in the conventional cell
Cell: a = 6.531 Å, b = 7.038 Å, c = 7.191 Å, α = 67.69 °, β = 70.84 °, γ = 85.80 °
Y ×2 at 0.1661 0.1617 0.0518; neighbours 2 Ir at 2.80–2.86 Å, 12 Y at 3.39–4.74 Å
Y ×2 at 0.6867 0.3204 0.9382; neighbours 2 Ir at 2.91 Å, 13 Y at 3.39–4.48 Å
Y ×2 at 0.2610 0.1338 0.5092; neighbours 2 Ir at 2.80–2.82 Å, 13 Y at 3.47–4.48 Å
Y ×2 at 0.2260 0.5992 0.5973; neighbours 2 Ir at 2.79–4.00 Å, 13 Y at 3.47–4.49 Å
Ir ×2 at 0.5279 0.0760 0.7598; neighbours 8 Y at 2.79–4.00 Å, 1 Ir at 3.10 Å
Volume 144.2 Å³ per formula unit, formation energy -0.324 eV/atom

### K2NaInBr6
Space group Fm-3m (No. 225), 40 atoms in the conventional cell
Cell: a = 10.861 Å
K ×8 at 0.2500 0.7500 0.7500; neighbours 12 Br at 3.84 Å
Na ×4 at 0.5000 0.5000 0.0000; neighbours 6 Br at 2.80 Å
In ×4 at 0.5000 0.0000 0.0000; neighbours 6 Br at 2.63 Å
Br ×24 at 0.7424 0.0000 0.0000; neighbours 1 In at 2.63 Å, 1 Na at 2.80 Å, 4 K at 3.84 Å
Volume 320.3 Å³ per formula unit, formation energy -1.524 eV/atom
Same arrangement of atoms: K2AgMoF6, Sr2PrNbO6, Rb2GaAuBr6, Cs2RbSbF6